Crystal structure (calculated, ±0.03 eV per atom)

### AgCr2S4
Space group Fd-3m (No. 227), 56 atoms in the conventional cell
Cell: a = 10.075 Å
Cr ×16; neighbours 6 S at 2.39 Å
Ag ×8; neighbours 4 S at 2.42 Å
S ×32; neighbours 3 Cr at 2.39 Å, 1 Ag at 2.42 Å
Volume 127.8 Å³ per formula unit, formation energy −4.59 eV per formula unit
Same arrangement of atoms: ZnTi2S4, EuY2O4, LiTi2S4, MgMn2S4